Relaxed crystal structure (calculated, from a machine-learned potential, ±0.03 eV/atom)

Li9Cr5O12
Space group C2/m (No. 12), 52 atoms in the conventional cell
Cell: a = 5.069 Å, b = 8.826 Å, c = 9.872 Å, β = 97.48 °
Li ×4 at 0.1897 0.0000 0.2499; neighbours 3 O at 1.79–2.05 Å
Li ×4 at 0.2552 0.0000 0.8056; neighbours 4 O at 1.82–1.94 Å
Li ×8 at 0.4303 0.2183 0.7490; neighbours 5 O at 1.86–2.44 Å
Li ×2 at 0.5000 0.5000 0.0000; neighbours 6 O at 2.12–2.18 Å
Cr ×4 at 0.5000 0.3349 0.5000; neighbours 6 O at 1.98–2.02 Å
Cr ×2 at 0.5000 0.0000 0.5000; neighbours 6 O at 2.00 Å
Cr ×4 at 0.5000 0.1693 0.0000; neighbours 6 O at 1.99–2.02 Å
O ×4 at 0.6924 0.5000 0.6077; neighbours 1 Li at 1.94 Å, 3 Cr at 1.98 Å
O ×8 at 0.3525 0.3264 0.1189; neighbours 4 Li at 1.82–2.12 Å, 2 Cr at 2.01–2.02 Å
O ×8 at 0.8059 0.3341 0.3910; neighbours 3 Li at 1.99–2.10 Å, 3 Cr at 2.00–2.02 Å
O ×4 at 0.8959 0.5000 0.1158; neighbours 5 Li at 1.79–2.44 Å, 2 Cr at 1.99 Å
Volume 218.9 Å³ per formula unit, formation energy −2.267 eV/atom

Relaxed crystal structures (±0.05 eV per atom)

### MgZn2
Space group Fd-3m (No. 227), 24 atoms in the conventional cell, origin choice 2
Cell: a = 7.352 Å
Mg ×8 at 0.6250 0.1250 0.6250
Zn ×16 at 0.0000 0.5000 0.0000
Volume 49.7 Å³ per formula unit, formation energy -0.32 eV per formula unit
Same arrangement of atoms: TbRh2, EuRh2, CaNi2, Be2Cu

### ScCoSn
Space group Pnma (No. 62), 12 atoms in the conventional cell
Cell: a = 6.770 Å, b = 4.363 Å, c = 7.279 Å
Sc ×4 at 0.4898 0.2500 0.2871
Co ×4 at 0.6531 0.2500 0.9445
Sn ×4 at 0.2769 0.2500 0.8917
Volume 53.8 Å³ per formula unit, formation energy -1.76 eV per formula unit

### RbSmTe2
Space group R-3m (No. 166), 12 atoms in the conventional cell
Cell: a = 4.536 Å, c = 25.181 Å
Rb ×3 at 0.0000 0.0000 0.0000
Sm ×3 at 0.6667 0.3333 0.8333
Te ×6 at 0.0000 0.0000 0.7650
Volume 149.6 Å³ per formula unit, formation energy -6.51 eV per formula unit